U3Si polymorphs (calculated, ±7 meV/atom)

A) Pm-3m, 78.2 Å³ per formula unit, energy above the lowest 23 meV/atom
   U: 14 U at 3.02–4.28 Å, 4 Si at 3.02 Å
   Si: 12 U at 3.02 Å
B) I4/mmm, 77.8 Å³ per formula unit, energy above the lowest 1 meV/atom
   U: 14 U at 2.91–4.85 Å, 4 Si at 3.06 Å
   U: 14 U at 2.84–4.59 Å, 4 Si at 3.01 Å
   Si: 12 U at 3.01–3.06 Å
C) I4/mcm, 77.7 Å³ per formula unit, energy above the lowest 0 meV/atom
   U: 14 U at 2.86–4.41 Å, 4 Si at 2.97 Å
   U: 14 U at 2.86–4.75 Å, 4 Si at 3.06 Å
   Si: 12 U at 2.97–3.06 Å

* * *

UAl2 polymorphs

A) P6_3/mmc, 56.6 Å³ per formula unit, relative energy 0 meV/atom; a = 5.569 Å, c = 16.866 Å
   U (0.333, 0.667, 0.829): 4 U at 2.65–3.58 Å, 12 Al at 3.09–3.31 Å
   U (0.000, 0.000, 0.078): 4 U at 2.62–3.58 Å, 12 Al at 3.08–3.32 Å
   Al (0.842, 0.158, 0.750): 6 Al at 2.64–2.93 Å, 6 U at 3.09–3.28 Å
   Al (0.500, 0.000, 0.500): 6 Al at 2.68–2.78 Å, 6 U at 3.08–3.31 Å
   Al (0.667, 0.333, 0.627): 6 Al at 2.67 Å, 6 U at 3.30–3.32 Å

B) Fd-3m, 57.7 Å³ per formula unit, relative energy 5 meV/atom; a = 7.729 Å; origin choice 2
   U (0.875, 0.375, 0.375): 12 Al at 3.20 Å, 4 U at 3.35 Å
   Al (0.500, 0.000, 0.000): 6 Al at 2.73 Å, 6 U at 3.20 Å

* * *

UAs polymorphs

a) Fm-3m, 48.6 Å³ per formula unit, relative energy 0 meV/atom; a = 5.794 Å
   U (0.000, 0.500, 0.000): 6 As at 2.90 Å, 12 U at 4.10 Å
   As (0.500, 0.500, 0.000): 6 U at 2.90 Å

b) Pm-3m, 43.1 Å³ per formula unit, relative energy 256 meV/atom; a = 3.505 Å
   U (0.000, 0.000, 0.000): 8 As at 3.04 Å, 6 U at 3.51 Å
   As (0.500, 0.500, 0.500): 8 U at 3.04 Å

* * *

UAsTe polymorphs (±0.5 kcal/mol)

1) I4/mmm, 74.2 Å³ per formula unit, relative energy 0.0 kcal/mol; a = 4.141 Å, c = 17.307 Å
   U (0.500, 0.500, 0.621): 4 As at 2.94 Å, 5 Te at 3.15–3.31 Å, 5 U at 4.14–4.18 Å
   Te (0.500, 0.500, 0.812): 5 U at 3.15–3.31 Å
   As (0.500, 0.000, 0.000): 4 U at 2.94 Å
2) P4/nmm, 74.9 Å³ per formula unit, relative energy 0.6 kcal/mol; a = 4.120 Å, c = 8.821 Å; origin choice 2
   U (0.250, 0.250, 0.248): 4 As at 3.00 Å, 5 Te at 3.12–3.33 Å, 4 U at 4.12 Å
   Te (0.250, 0.250, 0.626): 5 U at 3.12–3.33 Å
   As (0.750, 0.250, 0.000): 4 U at 3.00 Å

* * *

UAu2Si2 polymorphs (±3 kJ/mol)

1) I4/mmm, 90.3 Å³ per formula unit, energy above the lowest 0.0 kJ/mol; a = 4.177 Å, c = 10.356 Å
   U (0.500, 0.500, 0.500): 8 Si at 3.17 Å, 8 Au at 3.33 Å, 4 U at 4.18 Å
   Si (0.000, 0.000, 0.610): 1 Si at 2.29 Å, 4 Au at 2.54 Å, 4 U at 3.17 Å
   Au (0.000, 0.500, 0.750): 4 Si at 2.54 Å, 4 Au at 2.95 Å, 4 U at 3.33 Å

2) P4/nmm, 92.1 Å³ per formula unit, energy above the lowest 27.2 kJ/mol; a = 4.312 Å, c = 9.905 Å; origin choice 2
   U (0.250, 0.250, 0.255): 8 Si at 3.25–3.27 Å, 9 Au at 3.28–3.65 Å, 4 U at 4.31 Å
   Si (0.250, 0.750, 0.500): 4 Au at 2.48 Å, 4 U at 3.25 Å
   Si (0.250, 0.250, 0.865): 5 Au at 2.40–2.54 Å, 4 U at 3.27 Å
   Au (0.250, 0.750, 0.000): 4 Si at 2.54 Å, 4 Au at 3.05 Å, 4 U at 3.32 Å
   Au (0.250, 0.250, 0.624): 5 Si at 2.40–2.48 Å, 5 U at 3.28–3.65 Å

* * *

UAuGa polymorphs (±1.9 kJ/mol)

1) P6_3/mmc, 58.5 Å³ per formula unit, energy above the lowest 0.0 kJ/mol; a = 4.721 Å, c = 6.058 Å
   U (0.000, 0.000, 0.500): 8 U at 3.03–4.72 Å, 6 Au at 3.12 Å, 6 Ga at 3.12 Å
   Ga (0.333, 0.667, 0.750): 5 Au at 2.73–3.03 Å, 6 U at 3.12 Å
   Au (0.667, 0.333, 0.750): 5 Ga at 2.73–3.03 Å, 6 U at 3.12 Å

2) Immm, 58.1 Å³ per formula unit, energy above the lowest 0.2 kJ/mol; a = 4.723 Å, b = 5.974 Å, c = 8.238 Å
   U (0.500, 0.260, 0.000): 8 U at 2.87–4.75 Å, 6 Au at 3.11 Å, 6 Ga at 3.13 Å
   Ga (0.500, 0.500, 0.663): 1 Ga at 2.68 Å, 4 Au at 2.72–2.99 Å, 6 U at 3.13 Å
   Au (0.000, 0.500, 0.827): 4 Ga at 2.72–2.99 Å, 1 Au at 2.86 Å, 6 U at 3.11 Å